# Crystal structures (calculated, ±0.03 eV per atom)

### Sr2Cu3O5
Space group Cmmm (No. 65), 20 atoms in the conventional cell
Cell: a = 3.910 Å, b = 19.342 Å, c = 3.440 Å
Sr ×4; neighbours 8 O at 2.60 Å
Cu ×2; neighbours 4 O at 1.94 Å
Cu ×4; neighbours 4 O at 1.90–1.96 Å
O ×4; neighbours 2 Cu at 1.91–1.94 Å, 4 Sr at 2.60 Å
O ×2; neighbours 2 Cu at 1.95 Å, 4 Sr at 2.61 Å
O ×4; neighbours 3 Cu at 1.90–1.96 Å, 2 Sr at 2.61 Å
Volume 130.1 Å³ per formula unit, formation energy -17.43 eV per formula unit

---

### MgCr4V2O12
Space group P2 (No. 3), 19 atoms in the conventional cell
Cell: a = 4.641 Å, b = 8.544 Å, c = 4.645 Å, β = 90.79 °
Mg ×1; neighbours 6 O at 1.87–2.08 Å
V ×1; neighbours 6 O at 1.80–1.99 Å
V ×1; neighbours 6 O at 1.76–1.97 Å
Cr ×1; neighbours 6 O at 1.93–2.02 Å
Cr ×1; neighbours 6 O at 1.97 Å
Cr ×1; neighbours 6 O at 1.92–2.03 Å
Cr ×1; neighbours 6 O at 1.91–2.03 Å
O ×2; neighbours 2 Cr at 1.93–2.03 Å, 1 V at 1.99 Å, 1 Mg at 2.02 Å
O ×2; neighbours 2 Cr at 1.96 Å, 1 V at 1.96 Å, 1 Mg at 2.08 Å
O ×2; neighbours 1 V at 1.80 Å, 2 Cr at 1.98–2.03 Å
O ×2; neighbours 2 Cr at 1.91–1.92 Å, 1 V at 1.92 Å
O ×2; neighbours 1 Mg at 1.87 Å, 1 V at 1.97 Å, 2 Cr at 1.99–2.02 Å
O ×2; neighbours 1 V at 1.76 Å, 2 Cr at 1.98–2.01 Å
Volume 184.1 Å³ per formula unit, formation energy -43.12 eV per formula unit

---

### CaCO3
Space group C2/c (No. 15), 60 atoms in the conventional cell
Cell: a = 12.292 Å, b = 7.164 Å, c = 9.365 Å, β = 115.43 °
Ca ×4; neighbours 8 O at 2.31–3.03 Å
Ca ×8; neighbours 8 O at 2.31–3.09 Å
C ×8; neighbours 3 O at 1.28 Å
C ×4; neighbours 3 O at 1.28 Å
O ×8; neighbours 1 C at 1.28 Å, 3 Ca at 2.33–3.03 Å
O ×8; neighbours 1 C at 1.29 Å, 3 Ca at 2.38–2.95 Å
O ×8; neighbours 1 C at 1.29 Å, 3 Ca at 2.39–3.09 Å
O ×8; neighbours 1 C at 1.28 Å, 2 Ca at 2.31 Å
O ×4; neighbours 1 C at 1.28 Å, 2 Ca at 2.34 Å
Volume 62.1 Å³ per formula unit, formation energy -12.61 eV per formula unit